Crystal structures (computed, ±3 kJ/mol per atom)

### Rb9Fe2S7
Space group P2_13 (No. 198), 72 atoms in the conventional cell
Cell: a = 13.014 Å
Rb ×12 at 0.9576 0.2912 0.3250
Rb ×4 at 0.5580 0.4420 0.9420
Rb ×4 at 0.7611 0.7389 0.2611
Rb ×4 at 0.5818 0.9182 0.0818
Rb ×12 at 0.6664 0.9996 0.7964
Fe ×4 at 0.1012 0.3988 0.6012
Fe ×4 at 0.4269 0.0731 0.9269
S ×4 at 0.2059 0.2941 0.7059
S ×12 at 0.4220 0.9448 0.8107
S ×12 at 0.5881 0.9370 0.3330
Volume 551.0 Å³ per formula unit, formation energy -2059 kJ/mol
Same arrangement of atoms: Rb9Fe2Se7, Cs9Fe2S7, K9Fe2Se7, Cs9Fe2Se7

### Rb4Fe2S5
Space group P-1 (No. 2), 22 atoms in the conventional cell
Cell: a = 7.837 Å, b = 8.154 Å, c = 10.314 Å, α = 77.37 °, β = 87.30 °, γ = 80.39 °
Rb ×2 at 0.9484 0.8950 0.2454
Rb ×2 at 0.5482 0.1811 0.9006
Rb ×2 at 0.4420 0.7802 0.4853
Rb ×2 at 0.1792 0.5858 0.8797
Fe ×2 at 0.7129 0.7657 0.7835
Fe ×2 at 0.9055 0.5872 0.5935
S ×2 at 0.8327 0.8204 0.9577
S ×2 at 0.4345 0.8811 0.7700
S ×2 at 0.8570 0.8653 0.5900
S ×2 at 0.7652 0.4772 0.7800
S ×2 at 0.8069 0.5273 0.4079
Volume 317.0 Å³ per formula unit, formation energy -1153 kJ/mol

### Rb3Fe2Se4
Space group Pnma (No. 62), 36 atoms in the conventional cell
Cell: a = 7.637 Å, b = 11.439 Å, c = 12.362 Å
Rb ×4 at 0.4169 0.2500 0.2329
Rb ×8 at 0.5709 0.9298 0.1359
Fe ×8 at 0.0526 0.8745 0.0315
Se ×4 at 0.0865 0.2500 0.8372
Se ×4 at 0.7074 0.2500 0.0314
Se ×8 at 0.3477 0.5574 0.6077
Volume 270.0 Å³ per formula unit, formation energy -853 kJ/mol

### RbFe2Se3
Space group Cmcm (No. 63), 24 atoms in the conventional cell
Cell: a = 9.496 Å, b = 11.631 Å, c = 5.608 Å
Rb ×4 at 0.0000 0.8336 0.7500
Fe ×8 at 0.3518 0.0000 0.5000
Se ×8 at 0.2176 0.8822 0.2500
Se ×4 at 0.0000 0.6220 0.2500
Volume 154.8 Å³ per formula unit, formation energy -393 kJ/mol

### RbTlFe8Se8
Space group I-4m2 (No. 119), 36 atoms in the conventional cell
Cell: a = 5.403 Å, c = 28.897 Å
Rb ×2 at 0.5000 0.0000 0.2500
Tl ×2 at 0.5000 0.5000 0.5000
Fe ×16 at 0.7483 0.7501 0.1217
Se ×4 at 0.0000 0.5000 0.0687
Se ×4 at 0.5000 0.5000 0.3254
Se ×4 at 0.0000 0.0000 0.3250
Se ×4 at 0.5000 0.0000 0.0681
Volume 421.8 Å³ per formula unit, formation energy -678 kJ/mol

### RbFe2Te3
Space group Cmcm (No. 63), 24 atoms in the conventional cell
Cell: a = 10.126 Å, b = 12.496 Å, c = 5.838 Å
Rb ×4 at 0.0000 0.8408 0.2500
Fe ×8 at 0.3581 0.0000 0.0000
Te ×4 at 0.0000 0.6288 0.7500
Te ×8 at 0.2197 0.8777 0.7500
Volume 184.7 Å³ per formula unit, formation energy -225 kJ/mol